## Ca2CdAs2 polymorphs (computed, ±7 meV/atom)

1) Cm, 123.0 Å³ per formula unit, energy above the lowest 1 meV/atom; a = 21.379 Å, b = 4.281 Å, c = 14.309 Å, β = 110.1 °
   Ca: 5 to 6 As at 2.90–3.57 Å, 1 to 5 Cd at 3.14–3.70 Å, 6 to 8 Ca at 3.42–4.28 Å
   Cd: 4 As at 2.62–3.02 Å, 6 to 7 Ca at 3.14–3.70 Å
   As: 1 to 3 Cd at 2.62–3.02 Å, 4 to 6 Ca at 2.90–3.57 Å

2) Cmc2_1, 124.9 Å³ per formula unit, energy above the lowest 0 meV/atom; a = 4.293 Å, b = 16.374 Å, c = 7.109 Å
   Ca: 5 As at 2.92–3.11 Å, 3 to 4 Cd at 3.25–3.56 Å, 4 to 6 Ca at 3.66–4.29 Å
   Cd: 4 As at 2.64–2.81 Å, 7 Ca at 3.25–3.56 Å
   As: 2 Cd at 2.64–2.81 Å, 4 to 6 Ca at 2.92–3.11 Å

## Cd3As2 polymorphs

A) I4_1/acd, 125.9 Å³ per formula unit, relative energy 0 meV/atom; a = 12.605 Å, c = 25.362 Å
   Cd: 4 As at 2.59–3.03 Å, 3 to 5 Cd at 3.19–3.50 Å
   As: 6 Cd at 2.59–3.03 Å
B) P4_2/nbc, 126.2 Å³ per formula unit, relative energy 0 meV/atom; a = 12.620 Å, c = 25.350 Å
   Cd: 4 As at 2.58–3.08 Å, 3 to 5 Cd at 3.17–3.54 Å
   As: 6 Cd at 2.58–3.08 Å
C) I4_1/acd, 126.1 Å³ per formula unit, relative energy 70 meV/atom; a = 12.585 Å, c = 25.477 Å
   Cd: 4 As at 2.51–2.99 Å, 3 to 5 Cd at 3.00–3.51 Å
   As: 4 to 8 Cd at 2.51–2.99 Å
D) Pn-3m, 126.2 Å³ per formula unit, relative energy 190 meV/atom; a = 6.320 Å
   Cd: 4 As at 2.74 Å, 4 Cd at 3.16 Å
   As: 6 Cd at 2.74 Å
E) P4_2/nmc, 126.3 Å³ per formula unit, relative energy 1 meV/atom; a = 8.959 Å, c = 12.587 Å
   Cd: 4 As at 2.58–3.08 Å, 3 to 5 Cd at 3.36–3.53 Å
   As: 6 Cd at 2.58–3.08 Å

## CdSnAs2 polymorphs (±0.6 kcal/mol)

A) P-4m2, 110.1 Å³ per formula unit, relative energy 2.2 kcal/mol; a = 4.233 Å, c = 6.143 Å
   Cd: 4 As at 2.61 Å
   Sn: 4 As at 2.62 Å
   As: 2 Cd at 2.61 Å, 2 Sn at 2.62 Å

B) Amm2, 95.2 Å³ per formula unit, relative energy 12.6 kcal/mol; a = 3.837 Å, b = 3.986 Å, c = 74.712 Å
   Cd: 4 to 6 As at 2.63–3.22 Å, 0 to 2 Cd at 3.24–3.30 Å
   Sn: 5 As at 2.63–2.82 Å
   As: 0 to 5 Sn at 2.63–2.82 Å, 0 to 7 Cd at 2.63–3.22 Å, 0 to 2 As at 2.44 Å

C) I-42d, 110.1 Å³ per formula unit, relative energy 0.0 kcal/mol; a = 6.081 Å, c = 11.913 Å
   Cd: 4 As at 2.63 Å
   Sn: 4 As at 2.60 Å
   As: 2 Sn at 2.60 Å, 2 Cd at 2.63 Å

## MgCd4Cu4H4As4O20 polymorphs (±20 kJ/mol)

1) P1, 428.0 Å³ per formula unit, relative energy 43.7 kJ/mol; a = 6.101 Å, b = 7.681 Å, c = 9.209 Å, α = 84.7 °, β = 88.0 °, γ = 85.2 °
   Mg: 4 O at 1.97–2.03 Å
   Cd: 5 to 7 O at 2.19–2.57 Å
   Cu: 3 to 6 O at 1.88–2.43 Å
   As: 4 O at 1.67–1.73 Å
   H: 1 O at 0.97–0.99 Å
   O: 0 to 1 As at 1.67–1.73 Å, 0 to 2 Cd at 2.19–2.57 Å, 0 to 2 Cu at 1.88–2.43 Å, 0 to 1 Mg at 1.97–2.03 Å, 0 to 1 H at 0.97–0.99 Å

2) P1, 436.1 Å³ per formula unit, relative energy 0.0 kJ/mol; a = 5.976 Å, b = 8.295 Å, c = 8.863 Å, α = 83.3 °, β = 88.3 °, γ = 89.7 °
   Mg: 4 O at 1.94–1.96 Å
   Cd: 6 to 7 O at 2.12–2.62 Å
   Cu: 3 to 5 O at 1.90–2.47 Å
   As: 4 O at 1.67–1.72 Å
   H: 1 O at 0.97 Å
   O: 0 to 1 As at 1.67–1.72 Å, 0 to 1 Mg at 1.94–1.96 Å, 1 to 2 Cd at 2.12–2.62 Å, 0 to 2 Cu at 1.90–2.47 Å, 0 to 1 H at 0.97 Å

3) P1, 438.2 Å³ per formula unit, relative energy 117.9 kJ/mol; a = 5.720 Å, b = 8.037 Å, c = 9.650 Å, α = 97.9 °, β = 92.4 °, γ = 93.1 °
   Mg: 5 O at 1.96–2.17 Å
   Cd: 5 to 6 O at 2.18–2.61 Å
   Cu: 4 to 5 O at 1.87–2.41 Å
   As: 4 O at 1.66–1.75 Å
   H: 1 O at 0.97 Å
   O: 0 to 1 As at 1.66–1.75 Å, 0 to 2 Cu at 1.87–2.41 Å, 0 to 2 Cd at 2.18–2.61 Å, 0 to 1 Mg at 1.96–2.17 Å, 0 to 1 H at 0.97 Å

4) P1, 426.2 Å³ per formula unit, relative energy 38.7 kJ/mol; a = 5.833 Å, b = 7.693 Å, c = 9.537 Å, α = 89.7 °, β = 86.2 °, γ = 86.7 °
   Mg: 4 O at 1.96–1.99 Å
   Cd: 5 to 6 O at 2.16–2.58 Å
   Cu: 2 to 5 O at 1.88–2.40 Å
   As: 4 O at 1.66–1.73 Å
   H: 1 O at 0.97 Å
   O: 0 to 1 As at 1.66–1.73 Å, 0 to 1 Mg at 1.96–1.99 Å, 0 to 2 Cd at 2.16–2.58 Å, 0 to 2 Cu at 1.88–2.40 Å, 0 to 1 H at 0.97 Å

## Crystal structures (±0.05 eV/atom)

Cd2B2O5
Space group P-1 (No. 2), 18 atoms in the conventional cell
Cell: a = 3.426 Å, b = 6.338 Å, c = 9.898 Å, α = 105.52 °, β = 90.72 °, γ = 91.91 °
Cd ×2 at 0.7491 0.2214 0.8738
Cd ×2 at 0.7737 0.6523 0.4072
B ×2 at 0.6778 0.1262 0.3196
B ×2 at 0.6730 0.6727 0.8448
O ×2 at 0.4757 0.1519 0.1998
O ×2 at 0.2714 0.7032 0.5635
O ×2 at 0.1984 0.0798 0.6968
O ×2 at 0.2544 0.2905 0.0162
O ×2 at 0.2735 0.5250 0.2486
Volume 103.5 Å³ per formula unit, formation energy −2.156 eV/atom

Cd2BO4
Space group Fd-3 (No. 203), 224 atoms in the conventional cell, origin choice 2
Cell: a = 13.836 Å
Cd ×48 at 0.3750 0.3750 0.6709
Cd ×16 at 0.0000 0.5000 0.0000
B ×32 at 0.2727 0.2727 0.2727
O ×96 at 0.3432 0.4809 0.5472
O ×32 at 0.4682 0.4682 0.9682
Volume 82.8 Å³ per formula unit, formation energy −1.746 eV/atom

Cd3BPO7
Space group Pna2_1 (No. 33), 48 atoms in the conventional cell
Cell: a = 13.166 Å, b = 8.791 Å, c = 5.067 Å
Cd ×4 at 0.8620 0.4032 0.9980
Cd ×4 at 0.5975 0.4105 0.0139
Cd ×4 at 0.7540 0.7387 0.0003
B ×4 at 0.7717 0.0698 0.9987
P ×4 at 0.0042 0.7297 0.0228
O ×4 at 0.0106 0.7453 0.3266
O ×4 at 0.9099 0.6381 0.9425
O ×4 at 0.9959 0.8882 0.8963
O ×4 at 0.9003 0.3546 0.4308
O ×4 at 0.7501 0.2187 0.0639
O ×4 at 0.7814 0.9598 0.1917
O ×4 at 0.7198 0.5330 0.2343
Volume 146.6 Å³ per formula unit, formation energy −2.101 eV/atom

Cd2PbB6O12
Space group P2_1/c (No. 14), 84 atoms in the conventional cell
Cell: a = 6.531 Å, b = 6.966 Å, c = 20.204 Å, β = 108.66 °
Cd ×4 at 0.9526 0.7692 0.0255
Cd ×4 at 0.4546 0.7498 0.2355
B ×4 at 0.2358 0.4388 0.1265
B ×4 at 0.3821 0.8103 0.0342
B ×4 at 0.7174 0.9307 0.1223
B ×4 at 0.3617 0.0947 0.1087
B ×4 at 0.0968 0.0297 0.1766
B ×4 at 0.9361 0.8072 0.2413
Pb ×4 at 0.7280 0.4257 0.1109
O ×4 at 0.5931 0.1026 0.1238
O ×4 at 0.9263 0.9699 0.1149
O ×4 at 0.3133 0.0293 0.1707
O ×4 at 0.1168 0.8959 0.2356
O ×4 at 0.9619 0.7219 0.3041
O ×4 at 0.0604 0.5542 0.1068
O ×4 at 0.6034 0.8048 0.0634
O ×4 at 0.2542 0.2817 0.0844
O ×4 at 0.2651 0.9632 0.0493
O ×4 at 0.7430 0.8160 0.1890
O ×4 at 0.2653 0.6676 0.9960
O ×4 at 0.4056 0.4723 0.1860
Volume 217.7 Å³ per formula unit, formation energy −2.364 eV/atom

RbCdB3O6
Space group C2/c (No. 15), 88 atoms in the conventional cell
Cell: a = 7.338 Å, b = 13.286 Å, c = 12.591 Å, β = 106.88 °
Rb ×8 at 0.3105 0.0061 0.1306
Cd ×8 at 0.1710 0.1770 0.3777
B ×8 at 0.7645 0.2627 0.3405
B ×8 at 0.7360 0.4425 0.3732
B ×8 at 0.9906 0.1771 0.5883
O ×8 at 0.3065 0.0339 0.3759
O ×8 at 0.1480 0.1927 0.5582
O ×8 at 0.8203 0.3621 0.3334
O ×8 at 0.6064 0.2450 0.3783
O ×8 at 0.5789 0.4206 0.4111
O ×8 at 0.8575 0.1861 0.3118
Volume 146.8 Å³ per formula unit, formation energy −2.453 eV/atom

ZnCdB2O5
Space group P2_12_12_1 (No. 19), 36 atoms in the conventional cell
Cell: a = 3.355 Å, b = 6.432 Å, c = 17.686 Å
Zn ×4 at 0.0068 0.1007 0.7104
Cd ×4 at 0.6190 0.9856 0.5258
B ×4 at 0.0185 0.6466 0.1158
B ×4 at 0.1473 0.7027 0.6427
O ×4 at 0.2939 0.5039 0.6593
O ×4 at 0.3892 0.8802 0.9551
O ×4 at 0.0094 0.7998 0.7062
O ×4 at 0.1275 0.7810 0.5718
O ×4 at 0.4905 0.6592 0.8503
Volume 95.4 Å³ per formula unit, formation energy −2.247 eV/atom

Zn3Cd3B4O12
Space group R3 (No. 146), 66 atoms in the conventional cell
Cell: a = 8.363 Å, c = 12.351 Å
Zn ×9 at 0.6696 0.0259 0.8109
Cd ×9 at 0.0131 0.3218 0.9734
B ×3 at 0.6667 0.3333 0.4444
B ×3 at 0.6667 0.3333 0.9283
B ×3 at 0.6667 0.3333 0.6935
B ×3 at 0.6667 0.3333 0.1794
O ×9 at 0.4116 0.8560 0.7773
O ×9 at 0.7278 0.2083 0.9284
O ×9 at 0.4808 0.2738 0.6913
O ×9 at 0.4768 0.2403 0.1802
Volume 249.4 Å³ per formula unit, formation energy −2.117 eV/atom

YCdB
Space group F-43m (No. 216), 12 atoms in the conventional cell
Cell: a = 6.074 Å
Y ×4 at 0.5000 0.5000 0.5000
Cd ×4 at 0.0000 0.5000 0.5000
B ×4 at 0.7500 0.2500 0.2500
Volume 56.0 Å³ per formula unit, formation energy −0.145 eV/atom
Same arrangement of atoms: HoPdSb, YPdBi, LuAuSn, TmPdBi

## SrCdB2O5 polymorphs (±6 kJ/mol)

1) C2/c, 105.1 Å³ per formula unit, relative energy 0.0 kJ/mol
   Sr: 10 O at 2.49–3.37 Å
   Cd: 6 O at 2.23–2.41 Å
   B: 3 O at 1.35–1.43 Å
   O: 1 to 2 B at 1.35–1.43 Å, 0 to 2 Cd at 2.23–2.41 Å, 2 Sr at 2.49–3.37 Å

2) Pbca, 108.0 Å³ per formula unit, relative energy 2.0 kJ/mol
   Sr: 9 O at 2.51–3.20 Å
   Cd: 6 O at 2.24–2.36 Å
   B: 3 O at 1.36–1.43 Å
   O: 1 to 2 B at 1.36–1.43 Å, 0 to 2 Cd at 2.24–2.36 Å, 1 to 3 Sr at 2.51–3.20 Å

## CdB2O4 polymorphs (±7 meV/atom)

A) P6_3, 60.1 Å³ per formula unit, energy above the lowest 0 meV/atom
   Cd: 4 to 9 O at 2.17–2.61 Å
   B: 4 O at 1.38–1.49 Å
   O: 2 B at 1.38–1.49 Å, 0 to 2 Cd at 2.17–2.61 Å
B) Pna2_1, 65.6 Å³ per formula unit, energy above the lowest 10 meV/atom
   Cd: 5 to 6 O at 2.19–2.48 Å
   B: 3 to 4 O at 1.34–1.55 Å
   O: 1 to 2 B at 1.34–1.55 Å, 1 to 3 Cd at 2.19–2.48 Å
C) Pccn, 71.2 Å³ per formula unit, energy above the lowest 4 meV/atom
   Cd: 6 O at 2.22–2.39 Å
   B: 3 to 4 O at 1.36–1.50 Å
   O: 1 to 2 B at 1.36–1.50 Å, 1 to 3 Cd at 2.22–2.39 Å
D) P1, 78.0 Å³ per formula unit, energy above the lowest 74 meV/atom
   Cd: 5 O at 2.12–2.50 Å
   B: 3 O at 1.31–1.41 Å
   O: 1 to 2 B at 1.31–1.41 Å, 0 to 3 Cd at 2.12–2.50 Å

## LiCdBO3 polymorphs

1) P-1, 64.7 Å³ per formula unit, energy above the lowest 2 meV/atom
   Li: 4 O at 1.89–2.03 Å
   Cd: 5 O at 2.17–2.46 Å
   B: 3 O at 1.37–1.39 Å
   O: 1 B at 1.39 Å, 1 Li at 1.90 Å, 2 Cd at 2.21–2.28 Å
   O: 1 B at 1.38 Å, 1 Li at 1.90 Å, 2 Cd at 2.17–2.46 Å
   O: 1 B at 1.37 Å, 2 Li at 1.89–2.03 Å, 1 Cd at 2.20 Å

2) P-6, 64.0 Å³ per formula unit, energy above the lowest 0 meV/atom
   Li: 4 O at 1.91–1.99 Å
   Cd: 5 O at 2.19–2.26 Å
   B: 3 O at 1.38 Å
   B: 3 O at 1.38 Å
   B: 3 O at 1.38 Å
   O: 1 B at 1.38 Å, 2 Li at 1.99 Å, 1 Cd at 2.19 Å
   O: 1 B at 1.38 Å, 1 Li at 1.91 Å, 2 Cd at 2.26 Å
   O: 1 B at 1.38 Å, 1 Li at 1.93 Å, 2 Cd at 2.26 Å